## Crystal structures (calculated, ±0.05 eV/atom)

LiCo3VP6O24
Space group P1 (No. 1), 35 atoms in the conventional cell
Cell: a = 7.981 Å, b = 7.982 Å, c = 8.354 Å, α = 61.51 °, β = 89.94 °, γ = 60.04 °
Li ×1 at 0.9929 0.0154 0.9789; neighbours 6 O at 2.13–2.41 Å
V ×1 at 0.1412 0.7179 0.4246; neighbours 6 O at 1.80–1.90 Å
Co ×1 at 0.8596 0.2831 0.5751; neighbours 6 O at 1.81–1.88 Å
Co ×1 at 0.6458 0.7073 0.9392; neighbours 6 O at 1.82–1.88 Å
Co ×1 at 0.3538 0.2925 0.0604; neighbours 6 O at 1.84–1.87 Å
P ×1 at 0.2519 0.7808 0.7607; neighbours 4 O at 1.51–1.56 Å
P ×1 at 0.9675 0.4922 0.7598; neighbours 4 O at 1.51–1.56 Å
P ×1 at 0.5403 0.2084 0.7592; neighbours 4 O at 1.51–1.56 Å
P ×1 at 0.4698 0.7857 0.2435; neighbours 4 O at 1.52–1.54 Å
P ×1 at 0.0297 0.5004 0.2438; neighbours 4 O at 1.52–1.54 Å
P ×1 at 0.7438 0.2256 0.2438; neighbours 4 O at 1.52–1.54 Å
O ×1 at 0.7848 0.3926 0.0859; neighbours 1 P at 1.54 Å, 1 Co at 1.82 Å
O ×1 at 0.4773 0.7350 0.0859; neighbours 1 P at 1.54 Å, 1 Co at 1.82 Å
O ×1 at 0.1091 0.0036 0.7519; neighbours 1 P at 1.52 Å, 1 Co at 1.88 Å, 1 Li at 2.13 Å
O ×1 at 0.8200 0.6981 0.0900; neighbours 1 P at 1.54 Å, 1 Co at 1.83 Å
O ×1 at 0.4691 0.7122 0.7866; neighbours 1 P at 1.51 Å, 1 Co at 1.88 Å
O ×1 at 0.1869 0.8124 0.5665; neighbours 1 P at 1.56 Å, 1 V at 1.80 Å
O ×1 at 0.8867 0.3588 0.7503; neighbours 1 P at 1.52 Å, 1 Co at 1.88 Å, 1 Li at 2.14 Å
O ×1 at 0.8212 0.6803 0.7898; neighbours 1 P at 1.51 Å, 1 Co at 1.87 Å
O ×1 at 0.4998 0.0314 0.7883; neighbours 1 P at 1.51 Å, 1 Co at 1.88 Å
O ×1 at 0.6201 0.5709 0.4378; neighbours 1 P at 1.52 Å, 1 Co at 1.83 Å
O ×1 at 0.2527 0.8579 0.2521; neighbours 1 P at 1.54 Å, 1 V at 1.89 Å, 1 Li at 2.40 Å
O ×1 at 0.0126 0.3679 0.4421; neighbours 1 P at 1.53 Å, 1 Co at 1.81 Å
O ×1 at 0.9984 0.6227 0.5650; neighbours 1 P at 1.56 Å, 1 V at 1.81 Å
O ×1 at 0.7542 0.1381 0.7487; neighbours 1 P at 1.52 Å, 1 Co at 1.88 Å, 1 Li at 2.15 Å
O ×1 at 0.3778 0.4345 0.5659; neighbours 1 P at 1.56 Å, 1 V at 1.81 Å
O ×1 at 0.5033 0.9708 0.2080; neighbours 1 P at 1.52 Å, 1 Co at 1.86 Å
O ×1 at 0.1774 0.3170 0.2086; neighbours 1 P at 1.52 Å, 1 Co at 1.87 Å
O ×1 at 0.1099 0.6368 0.2522; neighbours 1 P at 1.54 Å, 1 V at 1.90 Å, 1 Li at 2.41 Å
O ×1 at 0.8125 0.1794 0.4389; neighbours 1 P at 1.52 Å, 1 Co at 1.83 Å
O ×1 at 0.5262 0.2925 0.2113; neighbours 1 P at 1.52 Å, 1 Co at 1.87 Å
O ×1 at 0.1791 0.2995 0.9101; neighbours 1 P at 1.54 Å, 1 Co at 1.84 Å
O ×1 at 0.8894 0.0010 0.2512; neighbours 1 P at 1.54 Å, 1 V at 1.89 Å, 1 Li at 2.39 Å
O ×1 at 0.5236 0.2671 0.9116; neighbours 1 P at 1.54 Å, 1 Co at 1.84 Å
O ×1 at 0.2116 0.6100 0.9126; neighbours 1 P at 1.54 Å, 1 Co at 1.84 Å
Volume 385.0 Å³ per formula unit, formation energy -1.952 eV/atom

K4CoMo3O12
Space group P-1 (No. 2), 40 atoms in the conventional cell
Cell: a = 7.721 Å, b = 9.800 Å, c = 9.891 Å, α = 93.11 °, β = 106.44 °, γ = 105.67 °
K ×1 at 0.0000 0.5000 0.5000; neighbours 6 O at 2.72–2.80 Å
K ×2 at 0.7781 0.7376 0.2764; neighbours 7 O at 2.59–3.52 Å
K ×2 at 0.7489 0.0271 0.9730; neighbours 8 O at 2.70–3.32 Å
K ×2 at 0.3586 0.9334 0.6167; neighbours 6 O at 2.59–2.79 Å
K ×1 at 0.5000 0.5000 0.5000; neighbours 8 O at 2.81–3.26 Å
Co ×2 at 0.8413 0.6246 0.9506; neighbours 5 O at 1.97–2.18 Å
Mo ×2 at 0.7596 0.3155 0.7559; neighbours 4 O at 1.74–1.79 Å
Mo ×2 at 0.8824 0.8596 0.6889; neighbours 4 O at 1.75–1.80 Å
Mo ×2 at 0.3834 0.6500 0.8907; neighbours 4 O at 1.75–1.79 Å
O ×2 at 0.7598 0.2857 0.5806; neighbours 1 Mo at 1.74 Å, 4 K at 2.59–3.52 Å
O ×2 at 0.8461 0.7154 0.5586; neighbours 1 Mo at 1.77 Å, 3 K at 2.72–2.81 Å
O ×2 at 0.5567 0.1940 0.7741; neighbours 1 Mo at 1.75 Å, 3 K at 2.72–2.96 Å
O ×2 at 0.8852 0.8074 0.8609; neighbours 1 Mo at 1.80 Å, 1 Co at 2.03 Å, 2 K at 2.81–2.93 Å
O ×2 at 0.7475 0.4956 0.7684; neighbours 1 Mo at 1.79 Å, 1 Co at 1.97 Å, 1 K at 2.81 Å
O ×2 at 0.7049 0.9424 0.6325; neighbours 1 Mo at 1.75 Å, 3 K at 2.61–3.32 Å
O ×2 at 0.1017 0.9873 0.7145; neighbours 1 Mo at 1.75 Å, 3 K at 2.59–3.00 Å
O ×2 at 0.6112 0.6474 0.9982; neighbours 1 Mo at 1.79 Å, 1 Co at 2.03 Å, 1 K at 2.67 Å
O ×2 at 0.2010 0.5806 0.9690; neighbours 1 Mo at 1.79 Å, 1 Co at 2.18 Å
O ×2 at 0.3979 0.8289 0.8700; neighbours 1 Mo at 1.75 Å, 3 K at 2.70–2.75 Å
O ×2 at 0.3241 0.5520 0.7219; neighbours 1 Mo at 1.75 Å, 3 K at 2.72–2.98 Å
O ×2 at 0.9681 0.2804 0.8640; neighbours 1 Mo at 1.79 Å, 1 Co at 1.99 Å, 2 K at 2.74–3.04 Å
Volume 342.1 Å³ per formula unit, formation energy -2.100 eV/atom

CuH8C6N6O2
Space group C2/m (No. 12), 46 atoms in the conventional cell
Cell: a = 12.567 Å, b = 7.130 Å, c = 6.297 Å, β = 117.46 °
Cu ×2 at 0.0000 0.0000 0.0000; neighbours 4 N at 2.00 Å, 2 O at 2.30 Å
H ×8 at 0.7911 0.1250 0.2238; neighbours 1 C at 1.09 Å
H ×4 at 0.7406 0.0000 0.7822; neighbours 1 O at 0.97 Å
H ×4 at 0.8377 0.5000 0.9798; neighbours 1 C at 1.09 Å
C ×8 at 0.5775 0.8443 0.3439; neighbours 2 N at 1.16–1.31 Å
C ×4 at 0.7399 0.5000 0.8880; neighbours 3 H at 1.09 Å, 1 O at 1.42 Å
N ×8 at 0.9553 0.2009 0.7526; neighbours 1 C at 1.16 Å, 1 Cu at 2.00 Å
N ×4 at 0.6181 0.0000 0.4645; neighbours 2 C at 1.31 Å
O ×4 at 0.8060 0.0000 0.9436; neighbours 1 H at 0.97 Å, 1 C at 1.42 Å, 1 Cu at 2.30 Å
Volume 250.3 Å³ per formula unit, formation energy -0.028 eV/atom

Ge2TeSe
Space group Cm (No. 8), 8 atoms in the conventional cell
Cell: a = 7.370 Å, b = 4.038 Å, c = 6.948 Å, β = 108.66 °
Ge ×2 at 0.2304 0.5000 0.2588; neighbours 1 Se at 2.62 Å, 2 Te at 2.80 Å
Ge ×2 at 0.2227 0.0000 0.7276; neighbours 2 Se at 2.66 Å, 1 Te at 2.80 Å
Te ×2 at 0.0191 0.0000 0.0056; neighbours 3 Ge at 2.80 Å
Se ×2 at 0.0279 0.5000 0.5081; neighbours 3 Ge at 2.62–2.66 Å
Volume 98.0 Å³ per formula unit, formation energy -0.131 eV/atom